SrCaCu2O4 polymorphs (calculated, ±7 meV/atom)

a) Amm2, 106.2 Å³ per formula unit, relative energy 0 meV/atom
   Sr: 7 O at 2.40–2.59 Å
   Ca: 7 O at 2.38–2.58 Å
   Cu: 4 O at 1.88–1.93 Å
   Cu: 4 O at 1.93–1.95 Å
   O: 3 Cu at 1.89–1.93 Å, 2 Sr at 2.53 Å
   O: 3 Cu at 1.93 Å, 2 Ca at 2.47 Å
   O: 1 Cu at 1.88 Å, 1 Sr at 2.40 Å, 4 Ca at 2.58 Å
   O: 1 Cu at 1.95 Å, 1 Ca at 2.38 Å, 4 Sr at 2.59 Å

b) I4/mmm, 98.9 Å³ per formula unit, relative energy 10 meV/atom
   Sr: 8 O at 2.54 Å
   Ca: 8 O at 2.54 Å
   Cu: 4 O at 1.94 Å
   O: 2 Cu at 1.94 Å, 2 Ca at 2.54 Å, 2 Sr at 2.54 Å

---

Relaxed crystal structure (±3 kJ/mol per atom)

Sr6Ca2CoFe7O24
Space group Cmm2 (No. 35), 80 atoms in the conventional cell
Cell: a = 10.744 Å, b = 10.748 Å, c = 7.590 Å
Sr ×4 at 0.0000 0.2493 0.7493; neighbours 12 O at 2.68–2.70 Å
Sr ×4 at 0.7508 0.0000 0.7491; neighbours 12 O at 2.68–2.72 Å
Sr ×4 at 0.7507 0.0000 0.2507; neighbours 12 O at 2.67–2.69 Å
Ca ×4 at 0.0000 0.2483 0.2518; neighbours 12 O at 2.64–2.70 Å
Fe ×4 at 0.7500 0.7500 0.0015; neighbours 6 O at 1.88–1.90 Å
Fe ×2 at 0.0000 0.0000 0.0015; neighbours 6 O at 1.88–1.91 Å
Fe ×4 at 0.2500 0.2500 0.4986; neighbours 6 O at 1.89–1.91 Å
Fe ×2 at 0.5000 0.0000 0.0014; neighbours 6 O at 1.89–1.91 Å
Fe ×2 at 0.0000 0.5000 0.4985; neighbours 6 O at 1.88–1.91 Å
Co ×2 at 0.0000 0.0000 0.4988; neighbours 6 O at 1.90–1.92 Å
O ×8 at 0.1244 0.3741 0.0029; neighbours 2 Fe at 1.90 Å, 1 Ca at 2.68 Å, 3 Sr at 2.69–2.72 Å
O ×8 at 0.8755 0.1263 0.0031; neighbours 2 Fe at 1.89 Å, 1 Ca at 2.66 Å, 3 Sr at 2.68–2.71 Å
O ×8 at 0.1238 0.3747 0.4969; neighbours 2 Fe at 1.89 Å, 1 Ca at 2.66 Å, 3 Sr at 2.68–2.71 Å
O ×8 at 0.8753 0.1269 0.4965; neighbours 1 Fe at 1.89 Å, 1 Co at 1.91 Å, 1 Ca at 2.64 Å, 3 Sr at 2.67–2.71 Å
O ×4 at 0.7500 0.7500 0.7508; neighbours 2 Fe at 1.90 Å, 4 Sr at 2.69 Å
O ×2 at 0.0000 0.0000 0.7513; neighbours 1 Fe at 1.90 Å, 1 Co at 1.92 Å, 4 Sr at 2.68 Å
O ×4 at 0.2500 0.2500 0.2491; neighbours 2 Fe at 1.88 Å, 2 Ca at 2.69 Å, 2 Sr at 2.69 Å
O ×2 at 0.0000 0.0000 0.2490; neighbours 1 Fe at 1.88 Å, 1 Co at 1.90 Å, 2 Ca at 2.67 Å, 2 Sr at 2.68 Å
O ×2 at 0.0000 0.5000 0.7497; neighbours 2 Fe at 1.91 Å, 4 Sr at 2.69 Å
O ×2 at 0.5000 0.0000 0.2502; neighbours 2 Fe at 1.88 Å, 2 Sr at 2.69 Å, 2 Ca at 2.70 Å
Volume 438.3 Å³ per formula unit, formation energy -8473 kJ/mol

---

SrCa7Mn8O22 polymorphs (±6 kcal/mol)

A) P1, 431.7 Å³ per formula unit, energy above the lowest 0.0 kcal/mol; a = 10.642 Å, b = 10.668 Å, c = 15.210 Å, α = 90.1 °, β = 90.3 °, γ = 90.6 °
   Sr: 8 to 11 O at 2.37–3.34 Å
   Ca: 6 to 12 O at 2.23–3.15 Å
   Mn: 4 to 6 O at 1.79–2.42 Å
   O: 2 Mn at 1.79–2.42 Å, 0 to 4 Ca at 2.23–3.15 Å, 0 to 3 Sr at 2.37–3.34 Å

B) Cmmm, 423.0 Å³ per formula unit, energy above the lowest 18.5 kcal/mol; a = 10.597 Å, b = 10.694 Å, c = 7.464 Å
   Sr: 10 O at 2.38–2.76 Å
   Ca: 10 to 12 O at 2.29–3.01 Å
   Mn: 5 to 6 O at 1.85–1.93 Å
   O: 2 Mn at 1.85–1.93 Å, 3 to 4 Ca at 2.29–3.01 Å, 0 to 1 Sr at 2.38–2.76 Å

---

Sr2CaV2Si4O14 polymorphs (±15 kJ/mol)

a) P1, 300.6 Å³ per formula unit, energy above the lowest 134.0 kJ/mol; a = 5.490 Å, b = 7.679 Å, c = 7.893 Å, α = 74.1 °, β = 70.8 °, γ = 90.0 °
   Sr: 9 O at 2.33–3.35 Å
   Ca: 7 O at 2.16–2.96 Å
   V: 5 to 6 O at 1.66–2.29 Å
   Si: 4 O at 1.57–1.68 Å
   O: 0 to 2 Si at 1.57–1.68 Å, 0 to 2 Sr at 2.33–3.35 Å, 0 to 2 V at 1.66–2.29 Å, 0 to 1 Ca at 2.16–2.96 Å
b) P1, 293.5 Å³ per formula unit, energy above the lowest 0.0 kJ/mol; a = 5.776 Å, b = 7.156 Å, c = 7.573 Å, α = 88.7 °, β = 75.1 °, γ = 76.2 °
   Sr: 9 O at 2.37–3.33 Å
   Ca: 7 O at 2.28–3.03 Å
   V: 5 to 6 O at 1.84–2.48 Å, 1 V at 2.77 Å
   Si: 4 O at 1.57–1.66 Å
   O: 0 to 2 Si at 1.57–1.66 Å, 0 to 2 Sr at 2.37–3.33 Å, 0 to 1 Ca at 2.28–3.03 Å, 0 to 2 V at 1.84–2.48 Å
c) C2, 286.1 Å³ per formula unit, energy above the lowest 188.1 kJ/mol; a = 14.557 Å, b = 5.419 Å, c = 7.270 Å, β = 93.7 °
   Sr: 11 O at 2.55–3.18 Å
   Ca: 8 O at 2.13–2.89 Å
   V: 5 O at 1.79–2.20 Å
   Si: 4 O at 1.60–1.67 Å
   O: 0 to 2 Si at 1.60–1.67 Å, 0 to 2 Sr at 2.55–3.18 Å, 0 to 2 Ca at 2.13–2.89 Å, 0 to 1 V at 1.79–2.20 Å
d) P1, 293.1 Å³ per formula unit, energy above the lowest 2.7 kJ/mol; a = 5.750 Å, b = 7.177 Å, c = 7.574 Å, α = 89.4 °, β = 75.2 °, γ = 76.3 °
   Sr: 9 O at 2.40–3.39 Å
   Ca: 7 O at 2.34–2.97 Å
   V: 5 O at 1.84–2.12 Å, 1 V at 2.83 Å
   Si: 4 O at 1.57–1.66 Å
   O: 0 to 2 Si at 1.57–1.66 Å, 0 to 2 Sr at 2.40–3.39 Å, 0 to 1 Ca at 2.34–2.97 Å, 0 to 2 V at 1.84–2.12 Å

---

Relaxed crystal structures (±0.05 eV/atom)

SrCa
Space group P4/mmm (No. 123), 2 atoms in the conventional cell
Cell: a = 4.097 Å, c = 5.768 Å
Sr ×1 at 0.5000 0.5000 0.5000; neighbours 8 Ca at 4.09 Å, 4 Sr at 4.10 Å
Ca ×1 at 0.0000 0.0000 0.0000; neighbours 8 Sr at 4.09 Å, 4 Ca at 4.10 Å
Volume 96.8 Å³ per formula unit, formation energy 0.012 eV/atom
Same arrangement of atoms: CrPt, NiPt, MgAl, MgHf

---

Li4CuMn5O12
Space group P-1 (No. 2), 22 atoms in the conventional cell
Cell: a = 4.939 Å, b = 4.960 Å, c = 9.912 Å, α = 97.93 °, β = 90.36 °, γ = 117.36 °
Li ×2 at 0.4029 0.5628 0.2586; neighbours 5 O at 1.99–2.38 Å
Li ×2 at 0.2506 0.7771 0.7431; neighbours 5 O at 2.04–2.15 Å
Mn ×1 at 0.5000 0.5000 0.0000; neighbours 6 O at 1.88–1.93 Å, 2 Mn at 2.80 Å
Mn ×2 at 0.8368 0.6699 0.4988; neighbours 6 O at 1.87–1.94 Å, 1 Mn at 2.82 Å
Mn ×2 at 0.8325 0.1681 0.9843; neighbours 6 O at 1.90–2.28 Å, 1 Mn at 2.80 Å
Cu ×1 at 0.5000 0.0000 0.5000; neighbours 6 O at 1.93–2.26 Å
O ×2 at 0.5094 0.6740 0.6043; neighbours 2 Mn at 1.92–1.94 Å, 1 Cu at 2.05 Å, 2 Li at 2.05–2.08 Å
O ×2 at 0.0997 0.5713 0.3877; neighbours 2 Mn at 1.87–1.89 Å, 2 Li at 1.99–2.07 Å, 1 Cu at 2.26 Å
O ×2 at 0.4983 0.1595 0.8839; neighbours 3 Mn at 1.90–2.28 Å, 2 Li at 2.01–2.04 Å
O ×2 at 0.1927 0.5137 0.8930; neighbours 3 Mn at 1.88–2.14 Å, 1 Li at 2.05 Å
O ×2 at 0.1841 0.2190 0.0977; neighbours 3 Mn at 1.93–1.96 Å, 1 Li at 2.04 Å
O ×2 at 0.1786 0.0316 0.5996; neighbours 2 Mn at 1.91–1.94 Å, 1 Cu at 1.93 Å, 2 Li at 2.15–2.38 Å
Volume 212.9 Å³ per formula unit, formation energy -1.944 eV/atom

---

YBr3O18
Space group P2_1 (No. 4), 44 atoms in the conventional cell
Cell: a = 11.036 Å, b = 5.444 Å, c = 12.006 Å, β = 99.60 °
Y ×2 at 0.3570 0.9057 0.0600; neighbours 8 O at 2.25–2.59 Å
Br ×2 at 0.3888 0.6204 0.5466; neighbours 3 O at 1.61–1.76 Å
Br ×2 at 0.5967 0.5285 0.2240; neighbours 3 O at 1.65 Å
Br ×2 at 0.7550 0.9076 0.7770; neighbours 3 O at 1.61–1.68 Å
O ×2 at 0.8802 0.7921 0.5473; neighbours 1 O at 1.21 Å
O ×2 at 0.0557 0.3198 0.6961; neighbours 1 O at 1.21 Å
O ×2 at 0.1238 0.9408 0.9820; neighbours 1 O at 1.28 Å, 1 Y at 2.59 Å
O ×2 at 0.9907 0.8074 0.5676; neighbours 1 O at 1.21 Å
O ×2 at 0.5309 0.1484 0.0329; neighbours 1 O at 1.33 Å, 2 Y at 2.28–2.40 Å
O ×2 at 0.1283 0.3292 0.9486; neighbours 1 O at 1.25 Å
O ×2 at 0.0551 0.8011 0.3238; neighbours 1 O at 1.21 Å
O ×2 at 0.6420 0.0462 0.0432; neighbours 1 O at 1.33 Å, 1 Y at 2.32 Å
O ×2 at 0.9314 0.6335 0.0616; neighbours 2 O at 1.25–1.28 Å
O ×2 at 0.2846 0.6912 0.6384; neighbours 1 Br at 1.76 Å
O ×2 at 0.6851 0.5462 0.1252; neighbours 1 Br at 1.66 Å, 1 Y at 2.32 Å
O ×2 at 0.8855 0.7773 0.8188; neighbours 1 Br at 1.61 Å
O ×2 at 0.3310 0.7360 0.4255; neighbours 1 Br at 1.61 Å
O ×2 at 0.6541 0.7555 0.8418; neighbours 1 Br at 1.68 Å, 1 Y at 2.25 Å
O ×2 at 0.6900 0.5966 0.3424; neighbours 1 Br at 1.65 Å
O ×2 at 0.5111 0.7794 0.5970; neighbours 1 Br at 1.63 Å
O ×2 at 0.5075 0.7762 0.2052; neighbours 1 Br at 1.66 Å, 1 Y at 2.31 Å
O ×2 at 0.7630 0.1773 0.8430; neighbours 1 Br at 1.66 Å, 1 Y at 2.27 Å
Volume 355.6 Å³ per formula unit, formation energy -0.189 eV/atom

---

Li3MnVP3O12
Space group P1 (No. 1), 40 atoms in the conventional cell
Cell: a = 8.228 Å, b = 8.265 Å, c = 8.743 Å, α = 90.32 °, β = 116.63 °, γ = 119.09 °
Li ×1 at 0.5933 0.6697 0.8577; neighbours 4 O at 1.91–2.07 Å
Li ×1 at 0.8252 0.2534 0.6919; neighbours 5 O at 1.95–2.45 Å
Li ×1 at 0.6082 0.4450 0.3751; neighbours 3 O at 1.92–2.02 Å
Li ×1 at 0.0874 0.7368 0.1642; neighbours 4 O at 1.86–2.30 Å
Li ×1 at 0.1953 0.1680 0.0426; neighbours 5 O at 2.03–2.42 Å
Li ×1 at 0.8187 0.0715 0.1292; neighbours 4 O at 1.89–2.18 Å
Mn ×1 at 0.2871 0.1462 0.4438; neighbours 6 O at 2.01–2.23 Å
Mn ×1 at 0.7163 0.8583 0.5737; neighbours 6 O at 1.90–2.33 Å
V ×1 at 0.3168 0.6640 0.9671; neighbours 6 O at 1.82–2.01 Å
V ×1 at 0.6961 0.3482 0.0498; neighbours 6 O at 1.94–2.05 Å
P ×1 at 0.2184 0.2669 0.7651; neighbours 4 O at 1.49–1.56 Å
P ×1 at 0.5017 0.9604 0.7554; neighbours 4 O at 1.48–1.56 Å
P ×1 at 0.8110 0.5579 0.7632; neighbours 4 O at 1.52–1.55 Å
P ×1 at 0.2099 0.4562 0.2449; neighbours 4 O at 1.50–1.59 Å
P ×1 at 0.5248 0.0495 0.2662; neighbours 4 O at 1.53–1.55 Å
P ×1 at 0.7946 0.7481 0.2519; neighbours 4 O at 1.51–1.56 Å
O ×1 at 0.3840 0.2307 0.9118; neighbours 1 P at 1.56 Å, 1 V at 1.94 Å, 1 Li at 2.19 Å
O ×1 at 0.0140 0.1561 0.7783; neighbours 1 P at 1.53 Å, 2 Li at 1.95–2.08 Å, 1 Mn at 2.33 Å
O ×1 at 0.3106 0.4873 0.8164; neighbours 1 P at 1.56 Å, 1 Li at 1.91 Å, 1 V at 1.93 Å
O ×1 at 0.3683 0.8356 0.8391; neighbours 1 P at 1.56 Å, 1 V at 1.82 Å
O ×1 at 0.6861 0.1602 0.8940; neighbours 1 P at 1.55 Å, 1 V at 2.01 Å, 2 Li at 2.18–2.45 Å
O ×1 at 0.7516 0.5456 0.9093; neighbours 1 P at 1.55 Å, 2 Li at 1.93–2.30 Å, 1 V at 2.04 Å
O ×1 at 0.1782 0.2125 0.5832; neighbours 1 P at 1.49 Å, 1 Mn at 2.01 Å
O ×1 at 0.6178 0.8658 0.7388; neighbours 1 P at 1.55 Å, 1 Li at 1.91 Å, 1 Mn at 1.96 Å
O ×1 at 0.3589 0.9690 0.5815; neighbours 1 P at 1.48 Å, 1 Mn at 2.04 Å
O ×1 at 0.0075 0.5395 0.8291; neighbours 1 P at 1.54 Å, 1 V at 1.92 Å, 1 Li at 2.05 Å
O ×1 at 0.8641 0.7538 0.7323; neighbours 1 P at 1.52 Å, 1 Mn at 1.92 Å
O ×1 at 0.6353 0.3888 0.5953; neighbours 1 P at 1.52 Å, 2 Li at 1.92–2.22 Å, 1 Mn at 2.23 Å
O ×1 at 0.4077 0.5832 0.4249; neighbours 1 P at 1.50 Å, 1 Mn at 2.17 Å
O ×1 at 0.1208 0.2408 0.2225; neighbours 1 P at 1.53 Å, 2 Li at 1.89–2.10 Å, 1 Mn at 2.22 Å
O ×1 at 0.0263 0.4899 0.1889; neighbours 1 P at 1.53 Å, 1 Li at 1.89 Å, 1 V at 2.04 Å
O ×1 at 0.6472 0.0352 0.4551; neighbours 1 P at 1.54 Å, 1 Mn at 1.96 Å, 1 Li at 2.09 Å
O ×1 at 0.4157 0.1554 0.2664; neighbours 1 P at 1.53 Å, 2 Li at 2.02 Å, 1 Mn at 2.22 Å
O ×1 at 0.7981 0.8002 0.4200; neighbours 1 P at 1.51 Å, 1 Mn at 1.90 Å
O ×1 at 0.2897 0.4976 0.1064; neighbours 1 P at 1.59 Å, 1 V at 1.84 Å, 1 Li at 2.42 Å
O ×1 at 0.3404 0.8422 0.1393; neighbours 1 P at 1.55 Å, 1 Li at 1.95 Å, 1 V at 1.98 Å
O ×1 at 0.6817 0.1591 0.2016; neighbours 1 P at 1.53 Å, 1 Li at 1.90 Å, 1 V at 2.05 Å
O ×1 at 0.7155 0.5323 0.2157; neighbours 1 P at 1.54 Å, 1 Li at 1.93 Å, 1 V at 1.99 Å
O ×1 at 0.0086 0.8685 0.2598; neighbours 1 P at 1.51 Å, 1 Li at 1.86 Å, 1 Mn at 2.16 Å
O ×1 at 0.6391 0.7851 0.0946; neighbours 1 P at 1.56 Å, 1 V at 2.01 Å, 2 Li at 2.02–2.07 Å
Volume 222.5 Å³ per formula unit, formation energy -2.548 eV/atom

---

NiH4N2
Space group Pm-3 (No. 200), 126 atoms in the conventional cell
Cell: a = 10.714 Å
Ni ×6 at 0.3120 0.0000 0.5000; neighbours 4 N at 1.91 Å
Ni ×12 at 0.5000 0.1339 0.6320; neighbours 4 N at 1.91 Å
H ×12 at 0.5000 0.4237 0.6892; neighbours 1 N at 1.02 Å
H ×12 at 0.0000 0.1922 0.5748; neighbours 1 N at 1.02 Å
H ×24 at 0.7074 0.7177 0.1010; neighbours 1 N at 1.02 Å
H ×24 at 0.5998 0.7217 0.2067; neighbours 1 N at 1.02 Å
N ×6 at 0.2543 0.5000 0.5000; neighbours 2 H at 1.02 Å, 2 Ni at 1.91 Å
N ×6 at 0.2503 0.5000 0.0000; neighbours 2 H at 1.02 Å, 2 Ni at 1.91 Å
N ×24 at 0.6251 0.6779 0.1261; neighbours 2 H at 1.02 Å, 2 Ni at 1.91 Å
Volume 68.3 Å³ per formula unit, formation energy -0.209 eV/atom

---

SrTaNO2
Space group Cc (No. 9), 40 atoms in the conventional cell
Cell: a = 7.918 Å, b = 8.153 Å, c = 8.053 Å, β = 90.17 °
Sr ×4 at 0.9986 0.0008 0.0074; neighbours 8 O at 2.57–3.13 Å, 4 N at 2.63–3.07 Å
Sr ×4 at 0.4910 0.0033 0.0034; neighbours 8 O at 2.55–3.18 Å, 4 N at 2.76–2.94 Å
Ta ×4 at 0.7484 0.7653 0.2507; neighbours 2 N at 1.90–2.06 Å, 4 O at 1.99–2.19 Å
Ta ×4 at 0.7459 0.7498 0.7659; neighbours 2 N at 1.88–2.06 Å, 4 O at 1.99–2.22 Å
N ×4 at 0.7157 0.2557 0.4973; neighbours 2 Ta at 1.88–2.06 Å, 4 Sr at 2.63–3.07 Å
N ×4 at 0.7439 0.9981 0.2458; neighbours 2 Ta at 1.90–2.06 Å, 4 Sr at 2.79–2.91 Å
O ×4 at 0.2922 0.2422 0.4944; neighbours 2 Ta at 2.00–2.22 Å, 4 Sr at 2.55–3.16 Å
O ×4 at 0.5016 0.2621 0.7853; neighbours 2 Ta at 1.99–2.03 Å, 4 Sr at 2.64–3.14 Å
O ×4 at 0.5017 0.2548 0.2068; neighbours 2 Ta at 1.99–2.04 Å, 4 Sr at 2.57–3.18 Å
O ×4 at 0.2623 0.9967 0.2430; neighbours 2 Ta at 2.02–2.19 Å, 4 Sr at 2.65–2.99 Å
Volume 65.0 Å³ per formula unit, formation energy -2.642 eV/atom

---

Relaxed crystal structures (±0.03 eV per atom)

### SrCaZnWO6
Space group F-43m (No. 216), 40 atoms in the conventional cell
Cell: a = 7.865 Å
Sr ×4 at 0.5000 0.5000 0.5000; neighbours 12 O at 2.78 Å
Ca ×4 at 0.0000 0.0000 0.0000; neighbours 12 O at 2.78 Å
Zn ×4 at 0.7500 0.2500 0.7500; neighbours 6 O at 2.03 Å
W ×4 at 0.7500 0.2500 0.2500; neighbours 6 O at 1.90 Å
O ×24 at 0.7500 0.0085 0.2500; neighbours 1 W at 1.90 Å, 1 Zn at 2.03 Å, 2 Sr at 2.78 Å, 2 Ca at 2.78 Å
Volume 121.6 Å³ per formula unit, formation energy -26.77 eV per formula unit
Same arrangement of atoms: BaEuYCrO6, BaSrPrTiO6, NaLaZrTiO6, NaBaBiSnO6

### SrCaZr2O6
Space group Cmmm (No. 65), 20 atoms in the conventional cell
Cell: a = 8.017 Å, b = 8.081 Å, c = 4.144 Å
Sr ×2 at 0.0000 0.0000 0.5000; neighbours 12 O at 2.56–3.29 Å
Ca ×2 at 0.5000 0.0000 0.5000; neighbours 8 O at 2.53–2.85 Å
Zr ×4 at 0.7500 0.7500 0.0000; neighbours 6 O at 2.07–2.09 Å
O ×4 at 0.7500 0.7500 0.5000; neighbours 2 Zr at 2.07 Å, 2 Sr at 2.85 Å, 2 Ca at 2.85 Å
O ×4 at 0.6816 0.0000 0.0000; neighbours 2 Zr at 2.09 Å, 2 Ca at 2.53 Å, 2 Sr at 3.29 Å
O ×4 at 0.5000 0.3145 0.0000; neighbours 2 Zr at 2.07 Å, 2 Sr at 2.56 Å
Volume 134.2 Å³ per formula unit, formation energy -36.12 eV per formula unit